# Crystal structures (calculated, from a machine-learned potential, ±0.03 eV/atom)

Zr6SiI14
Space group Cmce (No. 64), 84 atoms in the conventional cell
Cell: a = 15.919 Å, b = 14.207 Å, c = 12.897 Å
Zr ×16 at 0.3861 0.5692 0.1155; neighbours 1 Si at 2.54 Å, 5 I at 2.85–3.05 Å
Zr ×8 at 0.0000 0.3538 0.3924; neighbours 1 Si at 2.50 Å, 5 I at 2.87–3.22 Å
Si ×4 at 0.5000 0.5000 0.0000; neighbours 6 Zr at 2.50–2.54 Å
I ×16 at 0.8744 0.4113 0.2463; neighbours 2 Zr at 2.87 Å
I ×16 at 0.8740 0.2462 0.0074; neighbours 2 Zr at 2.87 Å
I ×8 at 0.2500 0.6576 0.2500; neighbours 2 Zr at 3.05 Å
I ×8 at 0.2461 0.5000 0.0000; neighbours 2 Zr at 2.85 Å
I ×8 at 0.0000 0.1579 0.2669; neighbours 3 Zr at 2.95–3.22 Å
Volume 729.2 Å³ per formula unit, formation energy -1.128 eV/atom

---

SmI
Space group P-6m2 (No. 187), 2 atoms in the conventional cell
Cell: a = 4.140 Å, c = 4.635 Å
Sm ×1 at 0.6667 0.3333 0.0000; neighbours 6 I at 3.33 Å
I ×1 at 0.0000 0.0000 0.5000; neighbours 6 Sm at 3.33 Å
Volume 68.8 Å³ per formula unit, formation energy -1.265 eV/atom

---

SmI3
Space group P6_3/mmc (No. 194), 8 atoms in the conventional cell
Cell: a = 10.488 Å, c = 4.056 Å
Sm ×2 at 0.3333 0.6667 0.7500; neighbours 6 I at 3.08 Å
I ×6 at 0.2055 0.4109 0.2500; neighbours 2 Sm at 3.08 Å
Volume 193.2 Å³ per formula unit, formation energy -1.520 eV/atom